Li2MnTi3O8 polymorphs (computed, ±2 kcal/mol)

a) R3, 148.4 Å³ per formula unit, energy above the lowest 11.6 kcal/mol; a = 5.943 Å, c = 14.559 Å
   Li (0.333, 0.667, 0.787): 4 O at 1.98–2.06 Å
   Li (0.667, 0.333, 0.835): 6 O at 2.05–2.13 Å
   Ti (0.524, 0.995, 0.001): 6 O at 1.82–2.09 Å
   Mn (0.667, 0.333, 0.213): 4 O at 2.00–2.05 Å
   O (0.333, 0.667, 0.928): 3 Ti at 2.00 Å, 1 Li at 2.06 Å
   O (0.667, 0.333, 0.073): 3 Ti at 2.03 Å, 1 Mn at 2.05 Å
   O (0.181, 0.822, 0.071): 2 Ti at 1.82–2.03 Å, 2 Li at 1.98–2.13 Å
   O (0.818, 0.634, 0.928): 2 Ti at 1.87–2.09 Å, 1 Mn at 2.00 Å, 1 Li at 2.05 Å
b) P2_13, 148.3 Å³ per formula unit, energy above the lowest 0.0 kcal/mol; a = 8.402 Å
   Li (0.127, 0.873, 0.373): 6 O at 2.10–2.16 Å
   Li (0.248, 0.748, 0.752): 4 O at 1.98–2.00 Å
   Ti (0.117, 0.623, 0.128): 6 O at 1.86–2.06 Å
   Mn (0.000, 0.500, 0.500): 4 O at 2.01 Å
   O (0.103, 0.129, 0.392): 2 Ti at 1.86–1.95 Å, 2 Li at 2.00–2.16 Å
   O (0.112, 0.612, 0.888): 1 Li at 1.98 Å, 3 Ti at 2.02 Å
   O (0.124, 0.147, 0.858): 2 Ti at 1.90–1.99 Å, 1 Mn at 2.01 Å, 1 Li at 2.10 Å
   O (0.139, 0.361, 0.639): 1 Mn at 2.01 Å, 3 Ti at 2.06 Å
c) R-3c, 151.4 Å³ per formula unit, energy above the lowest 14.4 kcal/mol; a = 5.899 Å, c = 30.139 Å
   Li (0.000, 0.000, 0.310): 4 O at 1.97–2.17 Å
   Ti (0.333, 0.204, 0.417): 6 O at 1.83–2.11 Å
   Mn (0.667, 0.333, 0.333): 6 O at 2.14 Å
   O (0.000, 0.000, 0.382): 3 Ti at 2.00 Å, 1 Li at 2.17 Å
   O (0.152, 0.310, 0.452): 2 Ti at 1.83–2.11 Å, 1 Li at 1.97 Å, 1 Mn at 2.14 Å


Li2MnTiO4 polymorphs (±1.2 kcal/mol)

1) Imma, 75.7 Å³ per formula unit, relative energy 2.7 kcal/mol; a = 5.922 Å, b = 5.985 Å, c = 8.539 Å
   Li (0.500, 0.500, 0.500): 6 O at 2.11 Å
   Li (0.250, 0.750, 0.250): 6 O at 2.21–2.34 Å
   Ti (0.750, 0.250, 0.250): 6 O at 1.93–2.01 Å
   Mn (0.000, 0.500, 0.500): 6 O at 2.12–2.16 Å
   O (0.749, 0.750, 0.524): 1 Ti at 1.93 Å, 3 Li at 2.11–2.34 Å, 2 Mn at 2.12 Å
   O (0.500, 0.477, 0.253): 2 Ti at 2.01 Å, 3 Li at 2.12–2.21 Å, 1 Mn at 2.16 Å
2) P1, 75.9 Å³ per formula unit, relative energy 0.0 kcal/mol; a = 4.079 Å, b = 4.086 Å, c = 5.382 Å, α = 112.2 °, β = 112.1 °, γ = 90.1 °
   Li (0.242, 0.754, 0.496): 4 O at 2.02–2.06 Å
   Li (0.503, 0.497, 1.000): 6 O at 2.05–2.29 Å
   Ti (0.726, 0.276, 0.501): 6 O at 1.90–2.19 Å
   Mn (0.004, 0.995, 1.000): 6 O at 2.06–2.27 Å
   O (0.968, 0.453, 0.920): 1 Ti at 1.92 Å, 2 Li at 2.05–2.09 Å, 2 Mn at 2.06–2.09 Å
   O (0.548, 0.033, 0.083): 1 Ti at 1.91 Å, 2 Li at 2.05–2.10 Å, 2 Mn at 2.06–2.08 Å
   O (0.749, 0.740, 0.502): 2 Ti at 1.90–2.19 Å, 3 Li at 2.02–2.29 Å, 1 Mn at 2.27 Å
   O (0.260, 0.251, 0.499): 2 Ti at 1.90–2.18 Å, 3 Li at 2.02–2.28 Å, 1 Mn at 2.27 Å
3) P2/m, 75.2 Å³ per formula unit, relative energy 2.3 kcal/mol; a = 5.120 Å, b = 2.974 Å, c = 5.261 Å, β = 110.3 °
   Li (0.500, 0.000, 0.500): 6 O at 2.20–2.33 Å
   Li (0.500, 0.500, 0.000): 6 O at 2.09 Å
   Ti (0.000, 0.000, 0.000): 6 O at 1.93–2.01 Å
   Mn (0.000, 0.500, 0.500): 6 O at 2.12–2.18 Å
   O (0.227, 0.000, 0.775): 1 Ti at 1.93 Å, 3 Li at 2.10–2.33 Å, 2 Mn at 2.12 Å
   O (0.232, 0.500, 0.223): 2 Ti at 2.01 Å, 3 Li at 2.09–2.20 Å, 1 Mn at 2.18 Å


Li2MnV3O8 polymorphs (±2 kcal/mol)

a) P31c, 142.5 Å³ per formula unit, energy above the lowest 0.1 kcal/mol; a = 5.801 Å, c = 9.779 Å
   Li: 4 O at 1.80–1.97 Å
   Mn: 6 O at 2.08–2.27 Å
   V: 6 O at 1.75–2.14 Å
   O: 2 to 3 V at 1.75–2.14 Å, 1 Li at 1.80–1.97 Å, 0 to 1 Mn at 2.08–2.27 Å

b) R3c, 143.8 Å³ per formula unit, energy above the lowest 1.1 kcal/mol; a = 5.838 Å, c = 29.225 Å
   Li: 4 to 6 O at 1.97–2.12 Å
   Mn: 4 O at 2.00–2.03 Å
   V: 6 O at 1.74–2.10 Å
   O: 0 to 2 Li at 1.97–2.12 Å, 2 to 3 V at 1.74–2.10 Å, 0 to 1 Mn at 2.00–2.03 Å

c) C2/m, 138.8 Å³ per formula unit, energy above the lowest 9.4 kcal/mol; a = 10.026 Å, b = 5.827 Å, c = 5.792 Å, β = 124.9 °
   Li: 4 O at 1.94–1.96 Å
   Mn: 6 O at 1.92 Å
   V: 6 O at 1.91–2.01 Å
   O: 2 to 3 V at 1.91–2.01 Å, 1 Li at 1.94–1.96 Å, 0 to 1 Mn at 1.92 Å

d) R3, 143.8 Å³ per formula unit, energy above the lowest 1.0 kcal/mol; a = 5.839 Å, c = 14.607 Å
   Li: 4 to 6 O at 1.96–2.12 Å
   Mn: 4 O at 2.00–2.03 Å
   V: 6 O at 1.74–2.11 Å
   O: 0 to 2 Li at 1.96–2.12 Å, 2 to 3 V at 1.74–2.11 Å, 0 to 1 Mn at 2.00–2.03 Å

e) R3, 143.7 Å³ per formula unit, energy above the lowest 0.0 kcal/mol; a = 11.741 Å, c = 14.442 Å
   Li: 4 to 6 O at 1.92–2.21 Å
   Mn: 4 O at 1.99–2.03 Å
   V: 6 O at 1.73–2.08 Å, 0 to 2 V at 2.87 Å
   O: 2 to 3 V at 1.73–2.08 Å, 0 to 2 Li at 1.92–2.21 Å, 0 to 1 Mn at 1.99–2.03 Å

f) P2_12_12_1, 141.8 Å³ per formula unit, energy above the lowest 6.7 kcal/mol; a = 8.008 Å, b = 8.315 Å, c = 8.518 Å
   Li: 4 O at 1.95–2.00 Å
   Mn: 6 O at 1.92–2.19 Å
   V: 6 O at 1.77–2.08 Å, 0 to 1 V at 2.81 Å
   O: 2 to 3 V at 1.77–2.08 Å, 1 Li at 1.95–2.00 Å, 0 to 1 Mn at 1.92–2.19 Å